## Relaxed crystal structure (calculated, machine-learned potential, ±0.05 eV/atom)

### KMg14Sb
Space group Amm2 (No. 38), 32 atoms in the conventional cell
Cell: a = 10.454 Å, b = 6.463 Å, c = 11.421 Å
K ×2; neighbours 2 Sb at 3.24 Å, 10 Mg at 3.28–3.35 Å
Mg ×2; neighbours 12 Mg at 3.15–3.29 Å
Mg ×2; neighbours 12 Mg at 3.14–3.34 Å
Mg ×4; neighbours 2 Sb at 3.09–3.47 Å, 8 Mg at 3.13–3.33 Å, 2 K at 3.28 Å
Mg ×4; neighbours 12 Mg at 3.12–3.34 Å
Mg ×8; neighbours 10 Mg at 3.12–3.36 Å, 1 Sb at 3.27 Å, 1 K at 3.33 Å
Mg ×4; neighbours 11 Mg at 3.12–3.36 Å, 1 K at 3.35 Å
Mg ×4; neighbours 11 Mg at 3.16–3.31 Å, 1 Sb at 3.25 Å
Sb ×2; neighbours 10 Mg at 3.09–3.47 Å, 2 K at 3.24 Å
Volume 385.8 Å³ per formula unit, formation energy 0.028 eV/atom